# Relaxed crystal structure (calculated, ±1.2 kcal/mol per atom)

PrDyTl2
Space group Fm-3m (No. 225), 16 atoms in the conventional cell
Cell: a = 7.600 Å
Pr ×4 at 0.5000 0.5000 0.5000
Dy ×4 at 0.5000 0.0000 0.5000
Tl ×8 at 0.2500 0.2500 0.7500
Volume 109.7 Å³ per formula unit, formation energy -51 kcal/mol
Same arrangement of atoms: TmLuIn2, TmAu2In, HoAu2Cd, YbErZn2